# Crystal structures (calculated, from a machine-learned potential, ±0.03 eV/atom)

Cu3V4S8
Space group R3m (No. 160), 45 atoms in the conventional cell
Cell: a = 6.654 Å, c = 18.586 Å
V ×3 at 0.6667 0.3333 0.3339; neighbours 6 S at 2.35–2.41 Å
V ×9 at 0.3857 0.1928 0.6649; neighbours 6 S at 2.29–2.50 Å, 2 V at 2.80 Å
Cu ×9 at 0.6278 0.8139 0.4780; neighbours 4 S at 2.20–2.37 Å
S ×9 at 0.1656 0.3311 0.5956; neighbours 1 Cu at 2.20 Å, 3 V at 2.35–2.45 Å
S ×9 at 0.8314 0.1686 0.4140; neighbours 3 V at 2.37–2.41 Å, 2 Cu at 2.37 Å
S ×3 at 0.3333 0.6667 0.3933; neighbours 3 Cu at 2.31 Å, 3 V at 2.50 Å
S ×3 at 0.6667 0.3333 0.5776; neighbours 3 V at 2.29 Å
Volume 237.5 Å³ per formula unit, formation energy -0.858 eV/atom

Cu3VS4
Space group P-43m (No. 215), 8 atoms in the conventional cell
Cell: a = 5.368 Å
V ×1 at 0.0000 0.0000 0.0000; neighbours 4 S at 2.21 Å
Cu ×3 at 0.0000 0.5000 0.0000; neighbours 4 S at 2.29 Å
S ×4 at 0.7619 0.2381 0.7619; neighbours 1 V at 2.21 Å, 3 Cu at 2.29 Å
Volume 154.7 Å³ per formula unit, formation energy -0.664 eV/atom

CuZrVS4
Space group Imma (No. 74), 28 atoms in the conventional cell
Cell: a = 7.113 Å, b = 7.283 Å, c = 10.131 Å
Zr ×4 at 0.0000 0.0000 0.0000; neighbours 6 S at 2.54 Å
V ×4 at 0.2500 0.2500 0.7500; neighbours 6 S at 2.45 Å
Cu ×4 at 0.5000 0.2500 0.1339; neighbours 4 S at 2.28 Å
S ×8 at 0.7511 0.2500 0.9926; neighbours 1 Cu at 2.29 Å, 1 V at 2.46 Å, 2 Zr at 2.54 Å
S ×8 at 0.0000 0.4815 0.7493; neighbours 1 Cu at 2.28 Å, 2 V at 2.45 Å, 1 Zr at 2.54 Å
Volume 131.2 Å³ per formula unit, formation energy -1.233 eV/atom

Cu2WS4
Space group P-42m (No. 111), 7 atoms in the conventional cell
Cell: a = 5.408 Å, c = 5.155 Å
Cu ×2 at 0.5000 0.0000 0.5000; neighbours 4 S at 2.32 Å, 2 W at 2.70 Å
W ×1 at 0.5000 0.5000 0.5000; neighbours 4 S at 2.23 Å, 4 Cu at 2.70 Å
S ×4 at 0.7366 0.2634 0.7528; neighbours 1 W at 2.23 Å, 2 Cu at 2.32 Å
Volume 150.8 Å³ per formula unit, formation energy -0.471 eV/atom

Cu3YS6
Space group P2_12_12_1 (No. 19), 40 atoms in the conventional cell
Cell: a = 6.935 Å, b = 8.248 Å, c = 13.905 Å
Y ×4 at 0.5100 0.9235 0.9177; neighbours 7 S at 2.59–3.00 Å
Cu ×4 at 0.6354 0.2459 0.3078; neighbours 4 S at 2.23–2.32 Å
Cu ×4 at 0.3768 0.6080 0.3831; neighbours 4 S at 2.23–2.91 Å
Cu ×4 at 0.6810 0.8274 0.3201; neighbours 5 S at 2.24–2.88 Å
S ×4 at 0.8406 0.0917 0.9823; neighbours 1 S at 2.13 Å, 2 Cu at 2.36–2.41 Å, 1 Y at 2.83 Å
S ×4 at 0.8217 0.3421 0.9464; neighbours 1 S at 2.13 Å, 2 Cu at 2.25–2.31 Å, 1 Y at 3.00 Å
S ×4 at 0.7644 0.7034 0.9572; neighbours 1 Cu at 2.23 Å, 2 Y at 2.59–2.65 Å
S ×4 at 0.2150 0.0707 0.8099; neighbours 1 S at 2.06 Å, 3 Cu at 2.30–2.91 Å, 1 Y at 2.81 Å
S ×4 at 0.3115 0.4642 0.7600; neighbours 3 Cu at 2.23–2.32 Å, 1 Y at 2.78 Å
S ×4 at 0.1862 0.8223 0.8144; neighbours 1 S at 2.06 Å, 2 Cu at 2.24–2.30 Å, 1 Y at 2.79 Å
Volume 198.8 Å³ per formula unit, formation energy -0.543 eV/atom

CuYbS2
Space group Pnma (No. 62), 16 atoms in the conventional cell
Cell: a = 13.164 Å, b = 3.899 Å, c = 6.194 Å
Yb ×4 at 0.6349 0.7500 0.5041; neighbours 6 S at 2.61–2.74 Å
Cu ×4 at 0.9496 0.7500 0.6138; neighbours 4 S at 2.29–2.45 Å
S ×4 at 0.4615 0.7500 0.2615; neighbours 3 Cu at 2.33–2.45 Å, 3 Yb at 2.73 Å
S ×4 at 0.2081 0.2500 0.2294; neighbours 1 Cu at 2.29 Å, 3 Yb at 2.61–2.64 Å
Volume 79.5 Å³ per formula unit, formation energy -1.456 eV/atom